Relaxed crystal structures (computed, ±1.2 kcal/mol per atom)

Pt2Si
Space group P-62m (No. 189), 9 atoms in the conventional cell
Cell: a = 6.429 Å, c = 3.577 Å
Si ×2 at 0.6667 0.3333 0.0000; neighbours 9 Pt at 2.36–2.68 Å
Si ×1 at 0.0000 0.0000 0.5000; neighbours 9 Pt at 2.48–2.51 Å
Pt ×3 at 0.6143 0.0000 0.5000; neighbours 5 Si at 2.48–2.68 Å, 6 Pt at 2.83 Å
Pt ×3 at 0.0000 0.2729 0.0000; neighbours 4 Si at 2.36–2.51 Å, 8 Pt at 2.83–3.04 Å
Volume 42.7 Å³ per formula unit, formation energy -41 kcal/mol

---

Sm2Pt3Si5
Space group Ibam (No. 72), 40 atoms in the conventional cell
Cell: a = 9.924 Å, b = 11.424 Å, c = 5.995 Å
Sm ×8 at 0.7309 0.6289 0.0000; neighbours 10 Si at 2.99–3.27 Å, 7 Pt at 3.10–3.40 Å, 4 Sm at 4.10–4.20 Å
Si ×8 at 0.0000 0.7285 0.2500; neighbours 3 Pt at 2.42–2.61 Å, 2 Si at 2.50 Å, 4 Sm at 3.19–3.27 Å
Si ×8 at 0.1506 0.3878 0.5000; neighbours 3 Pt at 2.37–2.47 Å, 2 Si at 2.50 Å, 4 Sm at 2.99–3.23 Å
Si ×4 at 0.5000 0.5000 0.7500; neighbours 4 Pt at 2.44 Å, 4 Sm at 3.11 Å
Pt ×8 at 0.8879 0.8631 0.0000; neighbours 5 Si at 2.37–2.44 Å, 5 Sm at 3.10–3.40 Å
Pt ×4 at 0.0000 0.5000 0.7500; neighbours 6 Si at 2.47–2.61 Å, 2 Pt at 3.00 Å, 4 Sm at 3.40 Å
Volume 169.9 Å³ per formula unit, formation energy -229 kcal/mol

---

SmPtSi3
Space group I4mm (No. 107), 10 atoms in the conventional cell
Cell: a = 4.256 Å, c = 9.584 Å
Sm ×2 at 0.5000 0.5000 0.0757; neighbours 13 Si at 3.11–3.85 Å, 5 Pt at 3.33–3.36 Å, 4 Sm at 4.26 Å
Si ×4 at 0.0000 0.5000 0.3397; neighbours 2 Pt at 2.40 Å, 2 Si at 2.51 Å, 4 Sm at 3.11–3.31 Å
Si ×2 at 0.5000 0.5000 0.4779; neighbours 1 Pt at 2.37 Å, 4 Si at 2.51 Å, 5 Sm at 3.15–3.85 Å
Pt ×2 at 0.0000 0.0000 0.2248; neighbours 5 Si at 2.37–2.40 Å, 5 Sm at 3.33–3.36 Å
Volume 86.8 Å³ per formula unit, formation energy -92 kcal/mol

---

SmPt2Si2
Space group Fmmm (No. 69), 20 atoms in the conventional cell
Cell: a = 5.705 Å, b = 6.021 Å, c = 9.938 Å
Sm ×4 at 0.5000 0.0000 0.5000; neighbours 10 Si at 3.09–3.79 Å, 8 Pt at 3.24 Å, 4 Sm at 4.15 Å
Si ×8 at 0.5000 0.0000 0.1184; neighbours 1 Si at 2.35 Å, 4 Pt at 2.45 Å, 5 Sm at 3.09–3.79 Å
Pt ×8 at 0.2500 0.2500 0.2500; neighbours 4 Si at 2.45 Å, 4 Pt at 2.85–3.01 Å, 4 Sm at 3.24 Å
Volume 85.3 Å³ per formula unit, formation energy -120 kcal/mol